Relaxed crystal structures (computed, from a machine-learned potential, ±0.05 eV per atom)

### K3Sb
Space group P6_3/mmc (No. 194), 8 atoms in the conventional cell
Cell: a = 6.009 Å, c = 10.666 Å
K ×4 at 0.3333 0.6667 0.9179; neighbours 4 Sb at 3.54–3.90 Å, 10 K at 3.58–4.96 Å
K ×2 at 0.0000 0.0000 0.2500; neighbours 3 Sb at 3.47 Å, 12 K at 3.90–4.96 Å
Sb ×2 at 0.6667 0.3333 0.7500; neighbours 11 K at 3.47–3.90 Å
Volume 166.8 Å³ per formula unit, formation energy -2.00 eV per formula unit
Same arrangement of atoms: Na3As, Na3P, K3As, K3Bi

---

### BaGe2
Space group Pnma (No. 62), 24 atoms in the conventional cell
Cell: a = 9.032 Å, b = 6.780 Å, c = 11.581 Å
Ba ×4 at 0.8433 0.7500 0.4057; neighbours 11 Ge at 3.45–3.77 Å, 8 Ba at 4.39–4.93 Å
Ba ×4 at 0.0154 0.7500 0.8085; neighbours 9 Ge at 3.38–3.62 Å, 8 Ba at 4.39–4.92 Å
Ge ×8 at 0.8082 0.0623 0.6487; neighbours 3 Ge at 2.54 Å, 5 Ba at 3.38–3.54 Å
Ge ×4 at 0.0740 0.2500 0.9078; neighbours 3 Ge at 2.55–2.60 Å, 5 Ba at 3.38–3.77 Å
Ge ×4 at 0.3054 0.2500 0.0411; neighbours 3 Ge at 2.54–2.60 Å, 5 Ba at 3.38–3.54 Å
Volume 88.6 Å³ per formula unit, formation energy -1.77 eV per formula unit

* * *

K3SbA6 in Fm-3m (No. 225): A = F, Br and I (±0.03 eV/atom)

| compound | a (Å) | A–Sb distance (Å) | formation energy from the elements (eV/atom) |
| --- | --- | --- | --- |
| K3SbF6 | 9.260 | 2.16 | -2.657 |
| K3SbBr6 | 11.557 | 2.75 | -1.349 |
| K3SbI6 | 12.399 | 2.96 | -1.011 |

* * *

Crystal structures of K3MgSbS4 (±1.4 kcal/mol)

a) Fmm2, 290.7 Å³ per formula unit, energy above the lowest 12.1 kcal/mol; a = 9.271 Å, b = 12.046 Å, c = 10.411 Å
   K (0.000, 0.500, 0.863): 4 S at 3.04–3.93 Å
   K (0.750, 0.750, 0.567): 4 S at 3.04–3.20 Å
   Mg (0.500, 0.000, 0.225): 4 S at 2.40–2.49 Å
   Sb (0.500, 0.000, 0.539): 4 S at 2.43–2.75 Å
   S (0.500, 0.653, 0.887): 1 Sb at 2.43 Å, 1 Mg at 2.49 Å, 2 K at 3.20 Å
   S (0.709, 0.000, 0.088): 1 Mg at 2.40 Å, 1 Sb at 2.75 Å, 4 K at 3.04–3.93 Å

b) R3m, 260.9 Å³ per formula unit, energy above the lowest 0.0 kcal/mol; a = 9.583 Å, c = 9.843 Å
   K (0.186, 0.372, 0.373): 6 S at 3.07–3.57 Å
   Mg (0.000, 0.000, 0.287): 4 S at 2.27–2.50 Å
   Sb (0.000, 0.000, 0.000): 3 S at 2.43 Å
   S (0.000, 0.000, 0.518): 1 Mg at 2.27 Å, 6 K at 3.07–3.40 Å
   S (0.878, 0.756, 0.138): 1 Sb at 2.43 Å, 1 Mg at 2.50 Å, 4 K at 3.27–3.57 Å

c) I-4, 268.9 Å³ per formula unit, energy above the lowest 26.7 kcal/mol; a = 7.211 Å, c = 10.342 Å
   K (0.000, 0.500, 0.595): 4 S at 3.04–3.12 Å
   K (0.500, 0.500, 0.500): 4 S at 3.17 Å
   Mg (0.500, 0.000, 0.750): 4 S at 2.46 Å
   Sb (0.000, 0.000, 0.500): 4 S at 2.65 Å
   S (0.676, 0.234, 0.873): 1 Mg at 2.46 Å, 1 Sb at 2.65 Å, 3 K at 3.04–3.17 Å

* * *

Crystal structures of K4Sb2O5 (±7 meV/atom)

A) Amm2, 222.6 Å³ per formula unit, relative energy 137 meV/atom; a = 6.326 Å, b = 3.867 Å, c = 18.199 Å
   K: 5 to 7 O at 2.63–3.45 Å
   Sb: 2 to 4 O at 1.90–2.05 Å
   O: 1 to 2 Sb at 1.90–2.05 Å, 4 to 5 K at 2.63–3.45 Å

B) Pnma, 222.6 Å³ per formula unit, relative energy 0 meV/atom; a = 17.962 Å, b = 6.329 Å, c = 7.834 Å
   K: 5 to 7 O at 2.63–3.29 Å
   Sb: 3 O at 1.91–2.00 Å
   O: 1 to 2 Sb at 1.91–2.00 Å, 4 to 5 K at 2.63–3.29 Å

* * *

Crystal structures of K2MgSb2O6 (±1.7 kcal/mol)

A) R3, 166.9 Å³ per formula unit, energy above the lowest 0.0 kcal/mol
   K: 6 O at 2.70–2.84 Å
   Mg: 6 O at 2.02–2.32 Å
   Sb: 6 O at 1.98–2.37 Å
   O: 2 Sb at 1.98–2.37 Å, 1 Mg at 2.02–2.32 Å, 2 K at 2.70–2.84 Å
B) P1, 164.2 Å³ per formula unit, energy above the lowest 11.3 kcal/mol
   K: 7 to 8 O at 2.49–3.50 Å
   Mg: 5 O at 2.03–2.16 Å
   Sb: 4 to 6 O at 1.92–2.27 Å
   O: 0 to 1 Mg at 2.03–2.16 Å, 1 to 2 Sb at 1.92–2.27 Å, 2 to 3 K at 2.49–3.50 Å

* * *

Crystal structures of K3Sb (±3 kJ/mol)

a) Fm-3m, 146.4 Å³ per formula unit, relative energy 6.1 kJ/mol
   K: 8 K at 3.62 Å, 6 Sb at 4.18 Å
   K: 10 K at 3.62–4.18 Å, 4 Sb at 3.62 Å
   Sb: 14 K at 3.62–4.18 Å

b) P6_3/mmc, 166.8 Å³ per formula unit, relative energy 0.0 kJ/mol
   K: 4 Sb at 3.54–3.90 Å, 10 K at 3.58–4.96 Å
   K: 3 Sb at 3.47 Å, 12 K at 3.90–4.96 Å
   Sb: 11 K at 3.47–3.90 Å

* * *

Crystal structures of KMg14Sb (±2 kcal/mol)

1) P-6m2, 389.3 Å³ per formula unit, relative energy 11.6 kcal/mol
   K: 12 Mg at 3.26–3.38 Å
   Mg: 10 to 12 Mg at 3.14–3.36 Å, 0 to 2 K at 3.26–3.38 Å, 0 to 2 Sb at 3.16–3.26 Å
   Sb: 12 Mg at 3.16–3.26 Å
2) Amm2, 385.8 Å³ per formula unit, relative energy 0.0 kcal/mol
   K: 2 Sb at 3.24 Å, 10 Mg at 3.28–3.35 Å
   Mg: 8 to 12 Mg at 3.12–3.36 Å, 0 to 2 Sb at 3.09–3.47 Å, 0 to 2 K at 3.28–3.35 Å
   Sb: 10 Mg at 3.09–3.47 Å, 2 K at 3.24 Å

* * *

Crystal structures of KMg6Sb (±5 kJ/mol)

1) Pm, 242.6 Å³ per formula unit, relative energy 13.6 kJ/mol; a = 6.163 Å, b = 5.086 Å, c = 8.318 Å, β = 111.5 °
   K (0.198, 0.500, 0.401): 2 Sb at 3.54 Å, 8 Mg at 3.69–3.82 Å
   Mg (0.678, 0.500, 0.849): 1 Sb at 2.96 Å, 8 Mg at 3.04–3.26 Å, 1 K at 3.82 Å
   Mg (0.173, 0.500, 0.851): 1 Sb at 2.96 Å, 8 Mg at 3.04–3.26 Å, 1 K at 3.80 Å
   Mg (0.814, 0.000, 0.113): 6 Mg at 2.99–3.26 Å, 2 Sb at 3.04 Å, 2 K at 3.69 Å
   Mg (0.299, 0.000, 0.114): 6 Mg at 2.99–3.26 Å, 2 Sb at 3.03 Å, 2 K at 3.69 Å
   Mg (0.375, 0.000, 0.746): 8 Mg at 3.08–3.26 Å, 2 K at 3.69 Å
   Mg (0.877, 0.000, 0.751): 8 Mg at 3.06–3.19 Å
   Sb (0.587, 0.500, 0.175): 6 Mg at 2.96–3.04 Å, 2 K at 3.54 Å
2) P1, 221.1 Å³ per formula unit, relative energy 0.0 kJ/mol; a = 4.844 Å, b = 6.382 Å, c = 7.247 Å, α = 80.8 °, β = 89.8 °, γ = 89.9 °
   K (0.001, 0.164, 0.525): 14 Mg at 3.54–4.24 Å, 2 Sb at 3.56 Å, 2 K at 4.84 Å
   Mg (0.001, 0.697, 0.218): 2 Sb at 2.96 Å, 6 Mg at 3.05–3.42 Å, 2 K at 3.75–3.99 Å
   Mg (0.998, 0.161, 0.034): 6 Mg at 3.00–3.34 Å, 2 Sb at 3.32–3.37 Å, 2 K at 3.56–3.69 Å
   Mg (0.999, 0.633, 0.759): 8 Mg at 3.01–3.42 Å, 2 K at 3.54–3.67 Å
   Mg (0.499, 0.852, 0.934): 1 Sb at 3.09 Å, 9 Mg at 3.14–3.45 Å, 2 K at 4.08 Å
   Mg (0.499, 0.349, 0.827): 1 Sb at 2.91 Å, 7 Mg at 3.00–3.42 Å, 2 K at 3.59 Å
   Mg (0.500, 0.713, 0.493): 1 Sb at 2.93 Å, 6 Mg at 3.07–3.45 Å, 4 K at 3.79–4.24 Å
   Sb (0.503, 0.431, 0.211): 7 Mg at 2.91–3.37 Å, 2 K at 3.56 Å